# Lowest-energy products of mixtures of solids, 0 K (calculated)

TmCl3 + Hg: no products of lower energy found

HoI3 + Bi: no products of lower energy found

CCl4 + YCl3: no products of lower energy found

2 HgSe + Ir ⟶ 2 Hg + IrSe2
Formation energies (kJ/mol): HgSe -53; Ir 0; Hg 0; IrSe2 -112.
ΔE = 2×(0) + 1×(-112) − 2×(-53) − 1×(0) = -6 ± 18 kJ/mol

Rh2S3 + 2 Pr ⟶ 2 Rh + Pr2S3
Formation energies (kJ/mol): Rh2S3 -281; Pr 0; Rh 0; Pr2S3 -1171.
ΔE = 2×(0) + 1×(-1171) − 1×(-281) − 2×(0) = -890 ± 20 kJ/mol

BaBr2 + MnBr2: no products of lower energy found